Isostructural TmAgG, G = Si, Ge and Sn, P-62m (No. 189) (computed, machine-learned potential, ±5 kJ/mol per atom)

| compound | a (Å) | c (Å) | volume per formula unit (Å³) | formation energy from the elements (kJ/mol) |
| --- | --- | --- | --- | --- |
| TmAgSi | 6.930 | 4.120 | 57.1 | -174 |
| TmAgGe | 7.022 | 4.139 | 58.9 | -201 |
| TmAgSn | 7.266 | 4.396 | 67.0 | -186 |


Isostructural TmZ4Al8, Z = Cr, Mn, Fe and Cu, I4/mmm (No. 139) (±0.05 eV/atom)

compound: TmCr4Al8, TmMn4Al8, TmFe4Al8, TmCu4Al8
a (Å): 8.886, 8.774, 8.670, 8.737
c (Å): 5.073, 5.180, 5.009, 5.106
volume per formula unit (Å³): 200.3, 199.4, 188.3, 194.9
shortest distance from Z (Å): 2.54, 2.56, 2.50, 2.55
energy of formation (eV/atom): -0.220, -0.336, -0.390, -0.306


Relaxed crystal structures (±1.2 kcal/mol per atom)

### TmAl2
Space group Fd-3m (No. 227), 24 atoms in the conventional cell
Cell: a = 7.753 Å
Tm ×8; neighbours 12 Al at 3.21 Å, 4 Tm at 3.36 Å
Al ×16; neighbours 6 Al at 2.74 Å, 6 Tm at 3.21 Å
Volume 58.2 Å³ per formula unit, formation energy −38 kcal/mol
Same arrangement of atoms: Cr2Co, YPt2, BaRh2, CaNi2

---

### Na10In4Nb4Si9S3O48
Space group P1 (No. 1), 234 atoms in the conventional cell
Cell: a = 8.899 Å, b = 15.452 Å, c = 22.302 Å, α = 88.90 °, β = 89.62 °, γ = 89.81 °
Na: neighbours 5 to 8 O at 2.21–3.03 Å
Nb: neighbours 6 O at 1.84–2.33 Å
In: neighbours 6 O at 2.00–2.50 Å
Si: neighbours 4 O at 1.56–1.70 Å
S: neighbours 4 O at 1.44–1.49 Å
O: neighbours 0 to 1 S at 1.44–1.49 Å, 0 to 1 In at 2.00–2.50 Å, 0 to 1 Si at 1.56–1.70 Å, 0 to 3 Na at 2.21–3.03 Å, 0 to 1 Nb at 1.84–2.33 Å
Volume 1022.0 Å³ per formula unit, formation energy −4492 kcal/mol

---

### Sr3Ca5Mn8O20
Space group P1 (No. 1), 144 atoms in the conventional cell
Cell: a = 10.920 Å, b = 10.922 Å, c = 15.166 Å, α = 90.78 °, β = 90.47 °, γ = 90.37 °
Sr: neighbours 8 to 11 O at 2.38–3.37 Å
Ca: neighbours 7 to 10 O at 2.22–3.14 Å
Mn: neighbours 4 to 6 O at 1.83–2.18 Å
O: neighbours 2 Mn at 1.83–2.18 Å, 0 to 4 Ca at 2.22–3.14 Å, 0 to 3 Sr at 2.38–3.37 Å
Volume 452.1 Å³ per formula unit, formation energy −2100 kcal/mol

---

### CH6ClN3
Space group Pbca (No. 61), 88 atoms in the conventional cell
Cell: a = 7.525 Å, b = 8.900 Å, c = 13.070 Å
H ×8; neighbours 1 N at 1.01 Å
H ×8; neighbours 1 N at 1.01 Å
H ×8; neighbours 1 N at 1.01 Å
H ×8; neighbours 1 N at 1.01 Å
H ×8; neighbours 1 N at 1.01 Å
H ×8; neighbours 1 N at 1.01 Å
C ×8; neighbours 3 N at 1.33 Å
N ×8; neighbours 2 H at 1.01 Å, 1 C at 1.33 Å
N ×8; neighbours 2 H at 1.01 Å, 1 C at 1.33 Å
N ×8; neighbours 2 H at 1.01 Å, 1 C at 1.33 Å
Cl ×8
Volume 109.4 Å³ per formula unit, formation energy −100 kcal/mol

---

### MnBO3
Space group Pm (No. 6), 5 atoms in the conventional cell
Cell: a = 4.506 Å, b = 2.660 Å, c = 4.601 Å, β = 115.00 °
Mn ×1; neighbours 5 O at 1.86–2.11 Å, 2 Mn at 2.66 Å
B ×1; neighbours 4 O at 1.45–1.54 Å
O ×1; neighbours 1 B at 1.45 Å, 2 Mn at 1.86 Å
O ×1; neighbours 2 B at 1.54 Å, 1 Mn at 2.11 Å
O ×1; neighbours 1 B at 1.47 Å, 2 Mn at 1.88 Å
Volume 50.0 Å³ per formula unit, formation energy −263 kcal/mol

---

### CdRh3F6
Space group P1 (No. 1), 10 atoms in the conventional cell
Cell: a = 5.146 Å, b = 5.248 Å, c = 5.336 Å, α = 77.45 °, β = 87.40 °, γ = 89.50 °
Cd ×1; neighbours 4 F at 2.09–2.38 Å
Rh ×1; neighbours 4 F at 1.99–2.02 Å
Rh ×1; neighbours 2 F at 2.01–2.06 Å, 1 Rh at 2.61 Å
Rh ×1; neighbours 4 F at 1.96–2.01 Å, 1 Rh at 2.61 Å
F ×1; neighbours 1 Rh at 1.96 Å, 1 Cd at 2.09 Å
F ×1; neighbours 1 Rh at 1.98 Å, 1 Cd at 2.15 Å
F ×1; neighbours 2 Rh at 1.99–2.02 Å
F ×1; neighbours 2 Rh at 2.00–2.01 Å, 1 Cd at 2.38 Å
F ×1; neighbours 2 Rh at 2.01 Å
F ×1; neighbours 2 Rh at 1.99–2.06 Å, 1 Cd at 2.33 Å
Volume 140.5 Å³ per formula unit, formation energy −268 kcal/mol


TmCuAl polymorphs (±7 meV/atom)

1) P-62m, 54.9 Å³ per formula unit, relative energy 0 meV/atom; a = 6.918 Å, c = 3.972 Å
   Tm (0.584, 0.000, 0.500): 5 Cu at 2.88 Å, 6 Al at 3.11–3.19 Å, 6 Tm at 3.60–3.97 Å
   Al (0.238, 0.000, 0.000): 4 Cu at 2.58–2.70 Å, 2 Al at 2.85 Å, 6 Tm at 3.11–3.19 Å
   Cu (0.000, 0.000, 0.500): 6 Al at 2.58 Å, 3 Tm at 2.88 Å
   Cu (0.333, 0.667, 0.000): 3 Al at 2.70 Å, 6 Tm at 2.88 Å
2) Imma, 53.4 Å³ per formula unit, relative energy 64 meV/atom; a = 5.358 Å, b = 5.390 Å, c = 7.396 Å
   Tm (0.500, 0.750, 0.377): 6 Cu at 3.07–3.15 Å, 6 Al at 3.09–3.13 Å, 4 Tm at 3.25 Å
   Al (0.000, 0.500, 0.500): 4 Cu at 2.65 Å, 2 Al at 2.69 Å, 6 Tm at 3.09–3.13 Å
   Cu (0.750, 0.250, 0.250): 4 Al at 2.65 Å, 2 Cu at 2.68 Å, 6 Tm at 3.07–3.15 Å